Crystal structures (calculated, machine-learned potential, ±0.04 eV/atom)

### K8AsO3
Space group Pm-3m (No. 221), 12 atoms in the conventional cell
Cell: a = 6.753 Å
K ×8 at 0.7672 0.7672 0.7672
As ×1 at 0.5000 0.5000 0.5000
O ×3 at 0.5000 0.0000 0.0000
Volume 308.0 Å³ per formula unit, formation energy -0.854 eV/atom

### KPb4As3O12
Space group P6_3 (No. 173), 40 atoms in the conventional cell
Cell: a = 10.035 Å, c = 7.373 Å
K ×2 at 0.3333 0.6667 0.9870
As ×6 at 0.3771 0.3929 0.7520
Pb ×6 at 0.7459 0.9997 0.2578
Pb ×2 at 0.6667 0.3333 0.9814
O ×6 at 0.8228 0.5211 0.7607
O ×6 at 0.9093 0.2536 0.4270
O ×6 at 0.0823 0.7354 0.5657
O ×6 at 0.4944 0.5867 0.7473
Volume 321.5 Å³ per formula unit, formation energy -1.550 eV/atom

### K2ThAs2O8
Space group P2_1/c (No. 14), 52 atoms in the conventional cell
Cell: a = 7.710 Å, b = 11.342 Å, c = 9.864 Å, β = 116.20 °
K ×4 at 0.8555 0.6256 0.9552
K ×4 at 0.6657 0.8798 0.0478
Th ×4 at 0.2557 0.6366 0.7806
As ×4 at 0.0639 0.8622 0.8534
As ×4 at 0.4676 0.6328 0.1415
O ×4 at 0.4982 0.7626 0.2313
O ×4 at 0.0485 0.8602 0.0178
O ×4 at 0.2930 0.8426 0.8794
O ×4 at 0.9584 0.7410 0.7504
O ×4 at 0.2332 0.6062 0.0250
O ×4 at 0.5570 0.6382 0.0132
O ×4 at 0.9754 0.9861 0.7546
O ×4 at 0.5758 0.5229 0.2655
Volume 193.5 Å³ per formula unit, formation energy -2.430 eV/atom

---

Crystal structures (±0.05 eV per atom)

K7W8As2O39
Space group P-1 (No. 2), 112 atoms in the conventional cell
Cell: a = 9.185 Å, b = 10.062 Å, c = 19.898 Å, α = 90.03 °, β = 90.02 °, γ = 97.13 °
K ×2 at 0.2171 0.1789 0.3815; neighbours 8 O at 2.62–3.42 Å
K ×2 at 0.7829 0.8213 0.8816; neighbours 8 O at 2.62–3.42 Å
K ×2 at 0.3130 0.5768 0.4344; neighbours 9 O at 2.73–3.46 Å
K ×2 at 0.6871 0.4231 0.9344; neighbours 9 O at 2.73–3.46 Å
K ×2 at 0.6679 0.9940 0.3738; neighbours 8 O at 2.60–3.08 Å
K ×2 at 0.3327 0.0063 0.8733; neighbours 8 O at 2.61–3.09 Å
K ×2 at 0.9436 0.2121 0.2500; neighbours 9 O at 2.51–3.49 Å
As ×2 at 0.6898 0.6823 0.2500; neighbours 3 O at 1.76–1.81 Å
As ×2 at 0.3151 0.4217 0.2499; neighbours 3 O at 1.66–1.73 Å
W ×2 at 0.0114 0.8723 0.3341; neighbours 6 O at 1.73–2.30 Å
W ×2 at 0.9885 0.1278 0.8340; neighbours 6 O at 1.73–2.30 Å
W ×2 at 0.9589 0.5058 0.3438; neighbours 6 O at 1.74–2.31 Å
W ×2 at 0.0411 0.4942 0.8439; neighbours 6 O at 1.74–2.31 Å
W ×2 at 0.7106 0.6590 0.4240; neighbours 6 O at 1.74–2.28 Å
W ×2 at 0.2894 0.3409 0.9241; neighbours 6 O at 1.74–2.28 Å
W ×2 at 0.6045 0.3672 0.3446; neighbours 6 O at 1.73–2.36 Å
W ×2 at 0.3955 0.6327 0.8449; neighbours 6 O at 1.73–2.36 Å
O ×2 at 0.1610 0.9069 0.3869; neighbours 1 W at 1.73 Å, 1 K at 2.72 Å
O ×2 at 0.8387 0.0932 0.8867; neighbours 1 W at 1.73 Å, 1 K at 2.72 Å
O ×2 at 0.1119 0.8963 0.2501; neighbours 2 W at 1.91 Å
O ×2 at 0.8486 0.7993 0.2500; neighbours 1 As at 1.76 Å, 2 W at 2.30 Å
O ×2 at 0.8547 0.7976 0.3947; neighbours 2 W at 1.89–1.95 Å, 1 K at 2.80 Å
O ×2 at 0.1452 0.2024 0.8946; neighbours 2 W at 1.89–1.96 Å, 1 K at 2.81 Å
O ×2 at 0.5605 0.7372 0.3956; neighbours 1 W at 1.76 Å, 2 K at 2.68–2.73 Å
O ×2 at 0.4395 0.2628 0.8956; neighbours 1 W at 1.76 Å, 2 K at 2.68–2.73 Å
O ×2 at 0.7070 0.6802 0.5105; neighbours 1 W at 1.74 Å, 2 K at 2.62–2.79 Å
O ×2 at 0.2930 0.3196 0.0106; neighbours 1 W at 1.74 Å, 2 K at 2.62–2.80 Å
O ×2 at 0.0497 0.6716 0.3284; neighbours 2 W at 1.80–2.10 Å, 1 K at 3.43 Å
O ×2 at 0.9503 0.3284 0.8284; neighbours 2 W at 1.80–2.09 Å, 1 K at 3.43 Å
O ×2 at 0.7359 0.5773 0.3183; neighbours 1 As at 1.81 Å, 3 W at 2.28–2.36 Å
O ×2 at 0.2641 0.4227 0.8184; neighbours 1 As at 1.81 Å, 3 W at 2.28–2.36 Å
O ×2 at 0.8837 0.5465 0.4258; neighbours 2 W at 1.84–2.06 Å, 1 K at 3.46 Å
O ×2 at 0.1163 0.4535 0.9259; neighbours 2 W at 1.84–2.06 Å, 1 K at 3.46 Å
O ×2 at 0.6015 0.4740 0.4223; neighbours 2 W at 1.88–2.00 Å, 2 K at 2.97–3.02 Å
O ×2 at 0.3985 0.5258 0.9225; neighbours 2 W at 1.88–2.00 Å, 2 K at 2.97–3.01 Å
O ×2 at 0.4243 0.4582 0.3199; neighbours 1 As at 1.73 Å, 1 W at 2.05 Å, 2 K at 2.82–3.42 Å
O ×2 at 0.5758 0.5420 0.8201; neighbours 1 As at 1.73 Å, 1 W at 2.05 Å, 2 K at 2.82–3.42 Å
O ×2 at 0.9456 0.4625 0.2500; neighbours 2 W at 1.92 Å, 1 K at 2.52 Å
O ×2 at 0.1009 0.4149 0.3659; neighbours 1 W at 1.74 Å, 3 K at 2.74–3.29 Å
O ×2 at 0.8991 0.5851 0.8660; neighbours 1 W at 1.74 Å, 3 K at 2.74–3.30 Å
O ×2 at 0.7959 0.3390 0.3505; neighbours 2 W at 1.82–2.11 Å, 1 K at 2.81 Å
O ×2 at 0.2042 0.6610 0.8507; neighbours 2 W at 1.82–2.11 Å, 1 K at 2.81 Å
O ×2 at 0.6041 0.3345 0.2499; neighbours 2 W at 1.91 Å, 1 K at 3.49 Å
O ×2 at 0.2423 0.2618 0.2500; neighbours 1 As at 1.66 Å, 3 K at 2.73–2.75 Å
O ×2 at 0.5193 0.2141 0.3726; neighbours 1 W at 1.73 Å, 2 K at 2.74–2.76 Å
O ×2 at 0.4806 0.7858 0.8731; neighbours 1 W at 1.73 Å, 2 K at 2.74–2.76 Å
O ×2 at 0.9412 0.0281 0.3356; neighbours 1 W at 1.77 Å, 3 K at 2.51–2.93 Å
O ×2 at 0.0587 0.9720 0.8355; neighbours 1 W at 1.77 Å, 3 K at 2.51–2.93 Å
O ×2 at 0.1716 0.8087 0.5247; neighbours 1 O at 1.20 Å, 2 K at 3.08–3.33 Å
O ×2 at 0.8287 0.1899 0.0249; neighbours 1 O at 1.20 Å, 2 K at 3.08–3.35 Å
O ×2 at 0.0396 0.7875 0.5242; neighbours 1 O at 1.20 Å, 1 K at 3.07 Å
O ×2 at 0.9606 0.2116 0.0242; neighbours 1 O at 1.20 Å, 1 K at 3.06 Å
O ×2 at 0.4399 0.9861 0.4876; neighbours 1 O at 1.21 Å, 2 K at 2.95–3.08 Å
O ×2 at 0.5600 0.0143 0.9878; neighbours 1 O at 1.20 Å, 2 K at 2.95–3.09 Å
O ×2 at 0.4198 0.9503 0.2811; neighbours 1 O at 1.20 Å, 1 K at 2.92 Å
O ×2 at 0.5773 0.0335 0.7785; neighbours 1 O at 1.20 Å, 1 K at 2.92 Å
Volume 912.4 Å³ per formula unit, formation energy -103.84 eV per formula unit

KZr2As3O12
Space group R-3c (No. 167), 108 atoms in the conventional cell
Cell: a = 9.089 Å, c = 24.324 Å
K ×6 at 0.3333 0.6667 0.1667; neighbours 6 O at 2.79 Å
Zr ×12 at 0.3333 0.6667 0.0196; neighbours 6 O at 2.05–2.08 Å
As ×18 at 0.0000 0.7143 0.2500; neighbours 4 O at 1.67 Å
O ×36 at 0.9602 0.7964 0.3056; neighbours 1 As at 1.67 Å, 1 Zr at 2.05 Å
O ×36 at 0.4962 0.6393 0.0734; neighbours 1 As at 1.67 Å, 1 Zr at 2.08 Å, 1 K at 2.79 Å
Volume 290.0 Å³ per formula unit, formation energy -43.04 eV per formula unit

K3AsP3Se9
Space group P2_1/c (No. 14), 64 atoms in the conventional cell
Cell: a = 7.976 Å, b = 23.199 Å, c = 12.106 Å, β = 124.43 °
K ×4 at 0.0905 0.8405 0.7156; neighbours 9 Se at 3.33–4.07 Å
K ×4 at 0.6351 0.6926 0.7474; neighbours 9 Se at 3.31–4.00 Å
K ×4 at 0.6567 0.9732 0.7689; neighbours 7 Se at 3.26–3.75 Å
As ×4 at 0.0431 0.5774 0.7300; neighbours 3 Se at 2.41–2.43 Å
P ×4 at 0.0588 0.6652 0.5254; neighbours 3 Se at 2.12–2.25 Å, 1 P at 2.24 Å
P ×4 at 0.1224 0.0282 0.5801; neighbours 3 Se at 2.14–2.27 Å, 1 P at 2.24 Å
P ×4 at 0.2683 0.3246 0.5474; neighbours 3 Se at 2.14–2.28 Å, 1 P at 2.24 Å
Se ×4 at 0.0636 0.6042 0.9293; neighbours 1 P at 2.27 Å, 1 As at 2.41 Å, 2 K at 3.50–3.59 Å
Se ×4 at 0.1151 0.9190 0.9777; neighbours 1 P at 2.15 Å, 3 K at 3.30–3.57 Å
Se ×4 at 0.1435 0.7615 0.9631; neighbours 1 P at 2.12 Å, 4 K at 3.33–4.07 Å
Se ×4 at 0.2004 0.6696 0.7474; neighbours 1 P at 2.25 Å, 1 As at 2.43 Å, 2 K at 3.51–4.03 Å
Se ×4 at 0.2456 0.9838 0.7664; neighbours 1 P at 2.15 Å, 2 K at 3.27–3.48 Å
Se ×4 at 0.3155 0.0604 0.5237; neighbours 1 P at 2.14 Å, 4 K at 3.34–4.00 Å
Se ×4 at 0.5467 0.8365 0.7397; neighbours 1 P at 2.14 Å, 3 K at 3.26–3.48 Å
Se ×4 at 0.6889 0.7549 0.5230; neighbours 1 P at 2.14 Å, 3 K at 3.31–3.35 Å
Se ×4 at 0.6919 0.5975 0.5512; neighbours 1 P at 2.28 Å, 1 As at 2.43 Å, 2 K at 3.45–3.66 Å
Volume 461.9 Å³ per formula unit, formation energy -9.49 eV per formula unit

K2PdAs2
Space group Cmcm (No. 63), 20 atoms in the conventional cell
Cell: a = 6.419 Å, b = 14.304 Å, c = 5.929 Å
K ×4 at 0.5000 0.9180 0.7500; neighbours 6 As at 3.44–3.61 Å, 6 K at 3.66–4.25 Å, 4 Pd at 3.72 Å
K ×4 at 0.0000 0.7948 0.7500; neighbours 6 As at 3.28–3.46 Å, 2 Pd at 3.29 Å, 8 K at 3.66–4.55 Å
As ×8 at 0.8121 0.8868 0.2500; neighbours 1 As at 2.41 Å, 2 Pd at 2.50 Å, 6 K at 3.28–3.61 Å
Pd ×4 at 0.0000 0.0000 0.0000; neighbours 4 As at 2.50 Å, 2 Pd at 2.96 Å, 6 K at 3.29–3.72 Å
Volume 136.1 Å³ per formula unit, formation energy -2.83 eV per formula unit

K2PtAs2
Space group Cmcm (No. 63), 20 atoms in the conventional cell
Cell: a = 6.339 Å, b = 14.360 Å, c = 5.959 Å
K ×4 at 0.0000 0.4197 0.2500; neighbours 6 As at 3.38–3.59 Å, 6 K at 3.64–4.30 Å, 4 Pt at 3.69 Å
K ×4 at 0.5000 0.2958 0.2500; neighbours 6 As at 3.28–3.48 Å, 2 Pt at 3.29 Å, 8 K at 3.64–4.54 Å
As ×8 at 0.8081 0.1120 0.2500; neighbours 1 As at 2.43 Å, 2 Pt at 2.51 Å, 6 K at 3.28–3.59 Å
Pt ×4 at 0.0000 0.0000 0.5000; neighbours 4 As at 2.51 Å, 2 Pt at 2.98 Å, 6 K at 3.29–3.69 Å
Volume 135.6 Å³ per formula unit, formation energy -2.59 eV per formula unit

RbK2As
Space group Fm-3m (No. 225), 16 atoms in the conventional cell
Cell: a = 8.082 Å
K ×8 at 0.2500 0.7500 0.2500; neighbours 4 As at 3.50 Å, 4 Rb at 3.50 Å, 6 K at 4.04 Å
Rb ×4 at 0.5000 0.5000 0.0000; neighbours 8 K at 3.50 Å, 6 As at 4.04 Å
As ×4 at 0.5000 0.5000 0.5000; neighbours 8 K at 3.50 Å, 6 Rb at 4.04 Å
Volume 132.0 Å³ per formula unit, formation energy -1.54 eV per formula unit